Crystal structure (calculated, ±3 kJ/mol per atom)

### LiMnSi2O6
Space group Pbca (No. 61), 80 atoms in the conventional cell
Cell: a = 5.090 Å, b = 18.341 Å, c = 8.821 Å
Li ×8 at 0.6170 0.8749 0.6553
Mn ×8 at 0.6229 0.8748 0.0001
Si ×8 at 0.7162 0.9754 0.3398
Si ×8 at 0.4089 0.7735 0.3401
O ×8 at 0.9108 0.9509 0.1983
O ×8 at 0.7848 0.9372 0.8550
O ×8 at 0.8192 0.9307 0.4842
O ×8 at 0.4366 0.8123 0.8470
O ×8 at 0.9240 0.8159 0.0005
O ×8 at 0.1175 0.8060 0.2872
Volume 102.9 Å³ per formula unit, formation energy -2644 kJ/mol